BiOF polymorphs (computed, from a machine-learned potential, ±0.5 kcal/mol)

a) P2_1/c, 46.8 Å³ per formula unit, energy above the lowest 4.6 kcal/mol; a = 7.346 Å, b = 10.358 Å, c = 7.688 Å, β = 106.1 °
   Bi: 3 to 4 O at 2.09–2.71 Å, 1 to 5 F at 2.14–2.79 Å
   O: 3 to 4 Bi at 2.09–2.71 Å
   F: 3 Bi at 2.14–2.79 Å

b) Pbcm, 42.8 Å³ per formula unit, energy above the lowest 0.0 kcal/mol; a = 6.194 Å, b = 5.262 Å, c = 5.249 Å
   Bi: 4 O at 2.23–2.29 Å, 4 F at 2.55–2.77 Å
   O: 4 Bi at 2.23–2.29 Å
   F: 4 Bi at 2.55–2.77 Å

c) P2_1/c, 49.3 Å³ per formula unit, energy above the lowest 2.7 kcal/mol; a = 5.701 Å, b = 5.906 Å, c = 5.904 Å, β = 96.8 °
   Bi: 3 O at 2.16–2.28 Å, 3 F at 2.38–2.62 Å
   O: 3 Bi at 2.16–2.28 Å
   F: 3 Bi at 2.38–2.62 Å


BiOs3C9O9 polymorphs (±7 meV/atom)

1) P-1, 375.5 Å³ per formula unit, energy above the lowest 0 meV/atom; a = 7.303 Å, b = 9.144 Å, c = 12.396 Å, α = 81.4 °, β = 73.9 °, γ = 71.1 °
   Bi: 3 Os at 2.74–3.09 Å
   Os: 3 C at 1.88–1.92 Å, 2 Os at 2.63–3.07 Å, 1 Bi at 2.74–3.09 Å
   C: 1 O at 1.14 Å, 1 Os at 1.88–1.92 Å
   O: 1 C at 1.14 Å
2) P-1, 379.0 Å³ per formula unit, energy above the lowest 3 meV/atom; a = 8.315 Å, b = 8.600 Å, c = 11.759 Å, α = 79.0 °, β = 81.4 °, γ = 67.1 °
   Bi: 3 Os at 2.70–3.05 Å, 1 Bi at 3.48 Å
   Os: 3 C at 1.88–1.91 Å, 2 Os at 2.66–3.09 Å, 1 Bi at 2.70–3.05 Å
   C: 1 O at 1.14 Å, 1 Os at 1.88–1.91 Å
   O: 1 C at 1.14 Å


BiP2O7 polymorphs

a) P2_1, 141.0 Å³ per formula unit, energy above the lowest 0 meV/atom
   Bi: 6 O at 2.04–2.46 Å
   P: 4 O at 1.48–1.61 Å
   O: 1 to 2 P at 1.48–1.61 Å, 0 to 1 Bi at 2.04–2.46 Å
b) P-1, 141.2 Å³ per formula unit, energy above the lowest 60 meV/atom
   Bi: 6 O at 2.17–2.23 Å
   P: 4 O at 1.51–1.60 Å
   O: 1 to 2 P at 1.51–1.60 Å, 0 to 1 Bi at 2.17–2.23 Å
c) P2_1/c, 139.5 Å³ per formula unit, energy above the lowest 81 meV/atom
   Bi: 7 O at 2.16–2.91 Å
   P: 4 O at 1.49–1.62 Å
   O: 1 to 2 P at 1.49–1.62 Å, 0 to 2 Bi at 2.16–2.91 Å
d) Pc, 138.4 Å³ per formula unit, energy above the lowest 12 meV/atom
   Bi: 6 O at 2.04–2.48 Å
   P: 4 O at 1.47–1.63 Å
   O: 1 to 2 P at 1.47–1.63 Å, 0 to 1 Bi at 2.04–2.48 Å
e) P-1, 140.2 Å³ per formula unit, energy above the lowest 7 meV/atom
   Bi: 6 O at 2.03–2.44 Å
   P: 4 O at 1.48–1.62 Å
   O: 1 to 2 P at 1.48–1.62 Å, 0 to 1 Bi at 2.03–2.44 Å
f) P1, 140.4 Å³ per formula unit, energy above the lowest 1 meV/atom
   Bi: 6 O at 2.02–2.46 Å
   P: 4 O at 1.47–1.62 Å
   O: 1 to 2 P at 1.47–1.62 Å, 0 to 1 Bi at 2.02–2.46 Å


BiP3NO10 polymorphs (±2 kcal/mol)

A) P-1, 209.4 Å³ per formula unit, relative energy 0.0 kcal/mol; a = 7.009 Å, b = 7.193 Å, c = 9.410 Å, α = 92.5 °, β = 90.6 °, γ = 117.8 °
   Bi: 6 O at 2.18–2.72 Å
   P: 4 O at 1.47–1.60 Å
   N: 1 O at 1.14 Å
   O: 0 to 1 N at 1.14 Å, 0 to 2 P at 1.47–1.60 Å, 0 to 1 Bi at 2.18–2.72 Å
B) P-1, 209.8 Å³ per formula unit, relative energy 46.2 kcal/mol; a = 6.980 Å, b = 8.192 Å, c = 8.544 Å, α = 68.3 °, β = 67.7 °, γ = 80.9 °
   Bi: 8 O at 2.19–2.92 Å
   P: 4 O at 1.48–1.62 Å
   N: 1 N at 1.23 Å, 1 O at 1.39 Å
   O: 0 to 1 N at 1.39 Å, 1 to 2 P at 1.48–1.62 Å, 0 to 2 Bi at 2.19–2.92 Å